# Relaxed crystal structures (calculated, from a machine-learned potential, ±0.03 eV per atom)

La4Ru6O19
Space group I23 (No. 197), 58 atoms in the conventional cell
Cell: a = 8.940 Å
La ×8 at 0.1627 0.1627 0.1627
Ru ×12 at 0.0000 0.3623 0.5000
O ×12 at 0.5000 0.8282 0.5000
O ×2 at 0.5000 0.5000 0.5000
O ×24 at 0.9717 0.3415 0.2841
Volume 357.3 Å³ per formula unit, formation energy -58.39 eV per formula unit
Same arrangement of atoms: La4Os6O19, La4Re6O19, Pr4Re6O19, Ce4Re6O19

AlCr3O8
Space group P1 (No. 1), 12 atoms in the conventional cell
Cell: a = 5.607 Å, b = 5.626 Å, c = 5.659 Å, α = 60.34 °, β = 62.94 °, γ = 61.66 °
Al ×1 at 0.4949 0.5409 0.4947
Cr ×1 at 0.9458 0.0200 0.4563
Cr ×1 at 0.0405 0.5373 0.9804
Cr ×1 at 0.0092 0.4501 0.5359
O ×1 at 0.1948 0.2397 0.2781
O ×1 at 0.7794 0.6980 0.2716
O ×1 at 0.7687 0.2446 0.6955
O ×1 at 0.7348 0.2526 0.2594
O ×1 at 0.8007 0.7209 0.7450
O ×1 at 0.2542 0.3101 0.7303
O ×1 at 0.2170 0.7446 0.3066
O ×1 at 0.2600 0.7413 0.7461
Volume 130.8 Å³ per formula unit, formation energy -23.82 eV per formula unit

Na3Ti6O13
Space group Cm (No. 8), 44 atoms in the conventional cell
Cell: a = 14.778 Å, b = 3.742 Å, c = 9.446 Å, β = 101.30 °
Na ×2 at 0.4587 0.0000 0.1675
Na ×2 at 0.0397 0.5000 0.8338
Na ×2 at 0.4991 0.0000 0.5041
Ti ×2 at 0.1201 0.0000 0.0963
Ti ×2 at 0.3761 0.5000 0.9005
Ti ×2 at 0.1684 0.0000 0.4268
Ti ×2 at 0.3329 0.5000 0.5766
Ti ×2 at 0.2182 0.0000 0.7591
Ti ×2 at 0.2826 0.5000 0.2428
O ×2 at 0.2472 0.0000 0.2534
O ×2 at 0.2495 0.5000 0.7415
O ×2 at 0.0693 0.0000 0.2830
O ×2 at 0.4348 0.5000 0.7124
O ×2 at 0.2972 0.0000 0.5759
O ×2 at 0.2028 0.5000 0.4233
O ×2 at 0.1176 0.0000 0.5906
O ×2 at 0.3825 0.5000 0.4094
O ×2 at 0.3499 0.0000 0.8833
O ×2 at 0.1490 0.5000 0.1119
O ×2 at 0.1567 0.0000 0.8989
O ×2 at 0.3448 0.5000 0.1052
O ×2 at 0.0032 0.0000 0.0036
Volume 256.1 Å³ per formula unit, formation energy -66.42 eV per formula unit

Al8SiO14
Space group Pnma (No. 62), 92 atoms in the conventional cell
Cell: a = 22.905 Å, b = 5.881 Å, c = 7.577 Å
Al ×4 at 0.0000 0.5000 0.0000
Al ×4 at 0.0879 0.7500 0.2468
Al ×4 at 0.0857 0.2500 0.2483
Al ×4 at 0.1161 0.7500 0.8640
Al ×8 at 0.1705 0.0020 0.5254
Al ×4 at 0.2152 0.7500 0.1915
Al ×4 at 0.2162 0.2500 0.1948
Si ×4 at 0.1168 0.2500 0.8686
O ×8 at 0.0488 0.5011 0.2041
O ×4 at 0.0423 0.7500 0.9131
O ×4 at 0.0475 0.2500 0.9086
O ×4 at 0.1218 0.7500 0.4529
O ×4 at 0.1228 0.2500 0.4458
O ×8 at 0.1341 0.0162 0.7646
O ×4 at 0.1467 0.7500 0.0779
O ×4 at 0.1465 0.2500 0.0688
O ×8 at 0.2091 0.5007 0.3103
O ×4 at 0.2152 0.7500 0.6040
O ×4 at 0.2174 0.2500 0.5947
Volume 255.2 Å³ per formula unit, formation energy -77.41 eV per formula unit